## Relaxed crystal structures (calculated, ±0.05 eV per atom)

YbHCl
Space group P4/nmm (No. 129), 6 atoms in the conventional cell
Cell: a = 3.832 Å, c = 6.708 Å
Yb ×2; neighbours 4 H at 2.32 Å, 5 Cl at 2.90–3.03 Å
H ×2; neighbours 4 Yb at 2.32 Å
Cl ×2; neighbours 5 Yb at 2.90–3.03 Å
Volume 49.3 Å³ per formula unit, formation energy -5.07 eV per formula unit
Same arrangement of atoms: KAgSe, HfSO, ZrSO, BiOF

ZrHCl
Space group P-3m1 (No. 164), 6 atoms in the conventional cell
Cell: a = 3.305 Å, c = 9.552 Å
Zr ×2; neighbours 4 H at 2.04–2.11 Å, 3 Cl at 2.60 Å
H ×2; neighbours 4 Zr at 2.04–2.11 Å
Cl ×2; neighbours 3 Zr at 2.60 Å
Volume 45.2 Å³ per formula unit, formation energy -3.56 eV per formula unit
Same arrangement of atoms: ZrHBr

HfCl4
Space group P2/c (No. 13), 10 atoms in the conventional cell
Cell: a = 6.254 Å, b = 7.318 Å, c = 6.158 Å, β = 108.67 °
Hf ×2; neighbours 6 Cl at 2.30–2.64 Å
Cl ×4; neighbours 2 Hf at 2.48–2.64 Å
Cl ×4; neighbours 1 Hf at 2.30 Å
Volume 133.5 Å³ per formula unit, formation energy -10.40 eV per formula unit

Hg4HfP2Cl6
Space group Pbca (No. 61), 104 atoms in the conventional cell
Cell: a = 12.904 Å, b = 13.239 Å, c = 16.172 Å
Hf ×8; neighbours 6 Cl at 2.44–2.48 Å
Hg ×8; neighbours 2 P at 2.38 Å, 1 Cl at 3.16 Å
Hg ×8; neighbours 2 P at 2.39 Å, 2 Cl at 2.99–3.17 Å
Hg ×8; neighbours 2 P at 2.38 Å, 1 Cl at 3.15 Å
Hg ×8; neighbours 2 P at 2.40 Å, 4 Cl at 3.06–3.24 Å
P ×8; neighbours 4 Hg at 2.38–2.40 Å
P ×8; neighbours 4 Hg at 2.38–2.40 Å
Cl ×8; neighbours 1 Hf at 2.48 Å, 2 Hg at 3.18–3.24 Å
Cl ×8; neighbours 1 Hf at 2.44 Å, 1 Hg at 2.99 Å
Cl ×8; neighbours 1 Hf at 2.44 Å, 1 Hg at 3.06 Å
Cl ×8; neighbours 1 Hf at 2.46 Å, 1 Hg at 3.14 Å
Cl ×8; neighbours 1 Hf at 2.44 Å, 1 Hg at 3.15 Å
Cl ×8; neighbours 1 Hf at 2.44 Å, 2 Hg at 3.16 Å
Volume 345.3 Å³ per formula unit, formation energy -14.03 eV per formula unit

NaHf8N8Cl8
Space group P2/m (No. 10), 25 atoms in the conventional cell
Cell: a = 6.206 Å, b = 3.598 Å, c = 19.274 Å, β = 95.84 °
Na ×1; neighbours 6 Cl at 2.74 Å
Hf ×2; neighbours 4 N at 2.11–2.18 Å, 3 Cl at 2.73 Å
Hf ×2; neighbours 4 N at 2.11–2.19 Å, 3 Cl at 2.73 Å
Hf ×2; neighbours 4 N at 2.09 Å, 3 Cl at 2.82–2.89 Å
Hf ×2; neighbours 4 N at 2.10 Å, 3 Cl at 2.83–2.87 Å
N ×2; neighbours 4 Hf at 2.09–2.18 Å
N ×2; neighbours 4 Hf at 2.09–2.19 Å
N ×2; neighbours 4 Hf at 2.10–2.12 Å
N ×2; neighbours 4 Hf at 2.11 Å
Cl ×2; neighbours 2 Na at 2.74 Å, 3 Hf at 2.87–2.89 Å
Cl ×2; neighbours 1 Na at 2.74 Å, 3 Hf at 2.82 Å
Cl ×2; neighbours 3 Hf at 2.73 Å
Cl ×2; neighbours 3 Hf at 2.73 Å
Volume 428.2 Å³ per formula unit, formation energy -49.72 eV per formula unit

NaHf6N6Cl6
Space group C2/m (No. 12), 38 atoms in the conventional cell
Cell: a = 6.227 Å, b = 10.786 Å, c = 10.127 Å, β = 101.83 °
Na ×2; neighbours 6 Cl at 2.76 Å
Hf ×4; neighbours 4 N at 2.11–2.13 Å, 3 Cl at 2.80 Å
Hf ×8; neighbours 4 N at 2.11–2.14 Å, 3 Cl at 2.81 Å
N ×4; neighbours 4 Hf at 2.11–2.13 Å
N ×8; neighbours 4 Hf at 2.11–2.14 Å
Cl ×8; neighbours 1 Na at 2.76 Å, 3 Hf at 2.80 Å
Cl ×4; neighbours 1 Na at 2.76 Å, 3 Hf at 2.81 Å
Volume 332.9 Å³ per formula unit, formation energy -37.59 eV per formula unit

HfCl4O16
Space group C2/c (No. 15), 84 atoms in the conventional cell
Cell: a = 12.530 Å, b = 7.744 Å, c = 13.094 Å, β = 108.89 °
Hf ×4; neighbours 8 O at 2.17 Å, 4 Cl at 2.83 Å
Cl ×8; neighbours 4 O at 1.40–1.51 Å, 1 Hf at 2.83 Å
Cl ×8; neighbours 4 O at 1.40–1.51 Å, 1 Hf at 2.83 Å
O ×8; neighbours 1 Cl at 1.51 Å, 1 Hf at 2.18 Å
O ×8; neighbours 1 Cl at 1.40 Å
O ×8; neighbours 1 Cl at 1.40 Å
O ×8; neighbours 1 Cl at 1.51 Å, 1 Hf at 2.17 Å
O ×8; neighbours 1 Cl at 1.50 Å, 1 Hf at 2.18 Å
O ×8; neighbours 1 Cl at 1.40 Å
O ×8; neighbours 1 Cl at 1.50 Å, 1 Hf at 2.18 Å
O ×8; neighbours 1 Cl at 1.40 Å
Volume 300.5 Å³ per formula unit, formation energy -8.76 eV per formula unit

HfSe4Cl6
Space group P4_2/ncm (No. 138), 44 atoms in the conventional cell
Cell: a = 10.741 Å, c = 10.384 Å
Hf ×4; neighbours 6 Cl at 2.41–2.47 Å
Se ×8; neighbours 2 Se at 2.30 Å
Se ×8; neighbours 2 Se at 2.30 Å
Cl ×16; neighbours 1 Hf at 2.47 Å
Cl ×8; neighbours 1 Hf at 2.41 Å
Volume 299.5 Å³ per formula unit, formation energy -11.73 eV per formula unit
Same arrangement of atoms: ReSe4Cl6